ErTSn (P6_3mc), T = Cu, Ag and Au (computed, machine-learned potential, ±0.05 eV per atom)

| compound | a (Å) | c (Å) | formation energy (eV per formula unit) |
| --- | --- | --- | --- |
| ErCuSn | 4.459 | 7.159 | -2.19 |
| ErAgSn | 4.634 | 7.272 | -2.04 |
| ErAuSn | 4.593 | 7.294 | -2.72 |

---

ErE (Fm-3m), E = P, As and Sb (±5 kJ/mol per atom)

| compound | a (Å) | E–Er distance (Å) | formation energy (kJ/mol) |
| --- | --- | --- | --- |
| ErP | 5.582 | 2.79 | -351 |
| ErAs | 5.734 | 2.87 | -338 |
| ErSb | 6.095 | 3.05 | -261 |

---

ErT2Si2 (I4/mmm), T = Co, Rh and Ir (±1.2 kcal/mol per atom)

| compound | a (Å) | c (Å) | T–Si distance (Å) | formation energy from the elements (kcal/mol) |
| --- | --- | --- | --- | --- |
| ErCo2Si2 | 3.849 | 9.691 | 2.27 | -94 |
| ErRh2Si2 | 4.013 | 9.845 | 2.37 | -130 |
| ErIr2Si2 | 4.037 | 9.825 | 2.38 | -124 |

---

MBi3 (P6_3/mmc), M = Gd, Tb, Ho, Er, Tm and Lu (±0.05 eV per atom)

{"compound": "GdBi3", "a (Å)": "6.751", "c (Å)": "5.950", "M–Bi distance (Å)": "3.38", "formation energy from the elements (eV per formula unit)": "−1.88"}
{"compound": "TbBi3", "a (Å)": "6.734", "c (Å)": "5.924", "M–Bi distance (Å)": "3.37", "formation energy from the elements (eV per formula unit)": "−1.81"}
{"compound": "HoBi3", "a (Å)": "6.727", "c (Å)": "5.908", "M–Bi distance (Å)": "3.36", "formation energy from the elements (eV per formula unit)": "−1.67"}
{"compound": "ErBi3", "a (Å)": "6.731", "c (Å)": "5.889", "M–Bi distance (Å)": "3.37", "formation energy from the elements (eV per formula unit)": "−1.57"}
{"compound": "TmBi3", "a (Å)": "6.736", "c (Å)": "5.896", "M–Bi distance (Å)": "3.37", "formation energy from the elements (eV per formula unit)": "−1.48"}
{"compound": "LuBi3", "a (Å)": "6.734", "c (Å)": "5.819", "M–Bi distance (Å)": "3.37", "formation energy from the elements (eV per formula unit)": "−1.17"}